## Relaxed crystal structure (calculated, machine-learned potential, ±3 kJ/mol per atom)

K2HgSbCl6
Space group Fm-3m (No. 225), 40 atoms in the conventional cell
Cell: a = 10.735 Å
K ×8 at 0.7500 0.2500 0.7500
Hg ×4 at 0.0000 0.0000 0.0000
Sb ×4 at 0.0000 0.0000 0.5000
Cl ×24 at 0.7436 0.0000 0.0000
Volume 309.3 Å³ per formula unit, formation energy −1232 kJ/mol


## Relaxed crystal structures (±0.7 kcal/mol per atom)

K2HgScCl6
Space group Fm-3m (No. 225), 40 atoms in the conventional cell
Cell: a = 10.568 Å
K ×8 at 0.7500 0.7500 0.2500; neighbours 12 Cl at 3.74 Å
Sc ×4 at 0.5000 0.0000 0.0000; neighbours 6 Cl at 2.47 Å
Hg ×4 at 0.5000 0.5000 0.0000; neighbours 6 Cl at 2.82 Å
Cl ×24 at 0.2334 0.5000 0.0000; neighbours 1 Sc at 2.47 Å, 1 Hg at 2.82 Å, 4 K at 3.74 Å
Volume 295.1 Å³ per formula unit, formation energy -427 kcal/mol
Same arrangement of atoms: K2NaBiF6, Cs2LiSbI6, Pb2TcReO6, Cs2NaCeF6

K2HgYCl6
Space group Fm-3m (No. 225), 40 atoms in the conventional cell
Cell: a = 10.876 Å
K ×8 at 0.2500 0.2500 0.7500; neighbours 12 Cl at 3.85 Å
Y ×4 at 0.0000 0.0000 0.0000; neighbours 6 Cl at 2.60 Å
Hg ×4 at 0.5000 0.0000 0.0000; neighbours 6 Cl at 2.84 Å
Cl ×24 at 0.2391 0.0000 0.0000; neighbours 1 Y at 2.60 Å, 1 Hg at 2.84 Å, 4 K at 3.85 Å
Volume 321.6 Å³ per formula unit, formation energy -438 kcal/mol
Same arrangement of atoms: TlBa2TaO6, K2LiAuF6, Cs2YAuBr6, Sr2GaSbO6

MgHg3Cl8O6
Space group P-1 (No. 2), 18 atoms in the conventional cell
Cell: a = 6.412 Å, b = 7.686 Å, c = 9.138 Å, α = 75.56 °, β = 81.93 °, γ = 89.66 °
Mg ×1 at 0.0000 0.5000 0.5000; neighbours 4 O at 1.98–2.38 Å, 2 Cl at 2.44 Å
Hg ×1 at 0.0000 0.0000 0.0000; neighbours 4 Cl at 2.27–3.12 Å
Hg ×2 at 0.4583 0.1925 0.5847; neighbours 1 O at 2.31 Å, 5 Cl at 2.45–3.23 Å
Cl ×2 at 0.0537 0.9212 0.3439; neighbours 1 O at 1.68 Å, 1 Hg at 3.12 Å
Cl ×2 at 0.3517 0.5646 0.3551; neighbours 1 Mg at 2.44 Å, 2 Hg at 2.45–3.23 Å
Cl ×2 at 0.2856 0.1910 0.9343; neighbours 2 Hg at 2.27–3.23 Å
Cl ×2 at 0.5422 0.1356 0.3100; neighbours 2 Hg at 2.46–2.64 Å
O ×2 at 0.9949 0.6144 0.8237; neighbours 1 O at 1.20 Å
O ×2 at 0.9001 0.4325 0.2788; neighbours 1 O at 1.20 Å, 1 Mg at 2.38 Å
O ×2 at 0.8916 0.7440 0.4305; neighbours 1 Cl at 1.68 Å, 1 Mg at 1.98 Å, 1 Hg at 2.31 Å
Volume 431.6 Å³ per formula unit, formation energy -263 kcal/mol

MgHg3Cl8O6
Space group P-1 (No. 2), 18 atoms in the conventional cell
Cell: a = 4.566 Å, b = 9.318 Å, c = 9.875 Å, α = 85.30 °, β = 89.06 °, γ = 81.94 °
Mg ×1 at 0.5000 0.0000 0.5000; neighbours 6 O at 2.06–2.10 Å, 2 Cl at 2.68 Å
Hg ×1 at 0.0000 0.0000 0.0000; neighbours 2 Cl at 2.28 Å
Hg ×2 at 0.2236 0.5806 0.1429; neighbours 3 Cl at 2.25–3.21 Å
Cl ×2 at 0.7064 0.8714 0.1377; neighbours 1 Hg at 2.28 Å
Cl ×2 at 0.7824 0.3431 0.0838; neighbours 2 Hg at 2.29–3.21 Å
Cl ×2 at 0.8496 0.2094 0.4685; neighbours 3 O at 1.47–1.50 Å, 1 Mg at 2.68 Å
Cl ×2 at 0.7567 0.4997 0.6363; neighbours 1 Hg at 2.25 Å
O ×2 at 0.2551 0.8779 0.6370; neighbours 1 Cl at 1.50 Å, 1 Mg at 2.10 Å
O ×2 at 0.7249 0.1441 0.5967; neighbours 1 Cl at 1.50 Å, 1 Mg at 2.10 Å
O ×2 at 0.8264 0.8240 0.5244; neighbours 1 Cl at 1.47 Å, 1 Mg at 2.06 Å
Volume 414.6 Å³ per formula unit, formation energy -280 kcal/mol

HgMo6Cl14
Space group Pn-3 (No. 201), 84 atoms in the conventional cell, origin choice 2
Cell: a = 12.652 Å
Hg ×4 at 0.5000 0.5000 0.5000; neighbours 6 Cl at 2.65 Å
Mo ×24 at 0.1387 0.9735 0.0332; neighbours 5 Cl at 2.45–2.47 Å, 4 Mo at 2.59 Å
Cl ×8 at 0.1383 0.1383 0.1383; neighbours 3 Mo at 2.47 Å
Cl ×24 at 0.1262 0.8130 0.9263; neighbours 3 Mo at 2.45 Å
Cl ×24 at 0.3211 0.9323 0.0849; neighbours 1 Mo at 2.45 Å, 1 Hg at 2.65 Å
Volume 506.3 Å³ per formula unit, formation energy -506 kcal/mol
Same arrangement of atoms: CdW6Br14, FeW6Cl14, CoW6Cl14

Hg5NCl11
Space group Cm (No. 8), 34 atoms in the conventional cell
Cell: a = 11.615 Å, b = 14.669 Å, c = 6.279 Å, β = 117.22 °
Hg ×2 at 0.0028 0.0000 0.5020; neighbours 6 Cl at 2.29–3.18 Å
Hg ×4 at 0.7018 0.1753 0.2056; neighbours 4 Cl at 2.30–3.15 Å
Hg ×4 at 0.3014 0.8174 0.7933; neighbours 5 Cl at 2.29–3.18 Å
N ×2 at 0.4831 0.0000 0.3661; neighbours 1 Cl at 1.63 Å
Cl ×2 at 0.8434 0.0000 0.1119; neighbours 1 Hg at 2.30 Å
Cl ×2 at 0.1593 0.0000 0.8936; neighbours 1 Hg at 2.29 Å
Cl ×4 at 0.8128 0.1298 0.5988; neighbours 3 Hg at 2.30–3.18 Å
Cl ×4 at 0.1929 0.8702 0.4078; neighbours 3 Hg at 2.29–3.17 Å
Cl ×4 at 0.5760 0.2016 0.8027; neighbours 3 Hg at 2.30–3.18 Å
Cl ×4 at 0.4167 0.7772 0.1901; neighbours 2 Hg at 2.30–2.95 Å
Cl ×2 at 0.5068 0.0000 0.1300; neighbours 1 N at 1.63 Å
Volume 475.7 Å³ per formula unit, formation energy -190 kcal/mol

HgNCl
Space group P2_1/m (No. 11), 6 atoms in the conventional cell
Cell: a = 3.664 Å, b = 6.706 Å, c = 4.619 Å, β = 95.31 °
Hg ×2 at 0.0000 0.5000 0.0000; neighbours 2 N at 2.07 Å, 2 Cl at 3.12 Å
N ×2 at 0.3144 0.7500 0.1100; neighbours 1 Cl at 1.78 Å, 2 Hg at 2.07 Å
Cl ×2 at 0.5788 0.2500 0.5052; neighbours 1 N at 1.78 Å, 2 Hg at 3.12 Å
Volume 56.5 Å³ per formula unit, formation energy 45 kcal/mol

HgNCl3
Space group Cm (No. 8), 10 atoms in the conventional cell
Cell: a = 6.151 Å, b = 5.079 Å, c = 9.043 Å, β = 105.88 °
Hg ×2 at 0.5716 0.5000 0.8798; neighbours 6 Cl at 2.30–3.20 Å
N ×2 at 0.5928 0.5000 0.4939; neighbours 1 Cl at 1.61 Å
Cl ×2 at 0.9288 0.5000 0.0473; neighbours 3 Hg at 2.30–3.20 Å
Cl ×2 at 0.2055 0.5000 0.7277; neighbours 3 Hg at 2.30–3.10 Å
Cl ×2 at 0.7017 0.5000 0.3512; neighbours 1 N at 1.61 Å
Volume 135.9 Å³ per formula unit, formation energy 20 kcal/mol